Crystal structures (calculated, ±0.03 eV per atom)

Na2FeO3
Space group P-1 (No. 2), 24 atoms in the conventional cell
Cell: a = 5.277 Å, b = 5.660 Å, c = 11.768 Å, α = 87.40 °, β = 83.69 °, γ = 62.46 °
Na ×2 at 0.9080 0.0977 0.1387; neighbours 7 O at 2.35–2.92 Å
Na ×2 at 0.5253 0.9053 0.6400; neighbours 7 O at 2.35–2.96 Å
Na ×2 at 0.8903 0.2666 0.5736; neighbours 7 O at 2.32–2.83 Å
Na ×2 at 0.6257 0.7339 0.0746; neighbours 7 O at 2.30–2.78 Å
Fe ×2 at 0.7765 0.5009 0.8387; neighbours 4 O at 1.71–1.87 Å
Fe ×2 at 0.2471 0.5040 0.6596; neighbours 4 O at 1.71–1.88 Å
O ×2 at 0.4895 0.4750 0.2567; neighbours 2 Fe at 1.84 Å, 4 Na at 2.45–2.76 Å
O ×2 at 0.8739 0.7083 0.2460; neighbours 2 Fe at 1.87 Å, 4 Na at 2.49–2.62 Å
O ×2 at 0.9765 0.1724 0.3752; neighbours 1 Fe at 1.72 Å, 5 Na at 2.32–2.92 Å
O ×2 at 0.6660 0.8234 0.8797; neighbours 1 Fe at 1.71 Å, 5 Na at 2.30–2.96 Å
O ×2 at 0.6560 0.6763 0.4649; neighbours 1 Fe at 1.71 Å, 5 Na at 2.35–2.83 Å
O ×2 at 0.8200 0.3207 0.9626; neighbours 1 Fe at 1.71 Å, 5 Na at 2.35–2.78 Å
Volume 77.4 Å³ per formula unit, formation energy -9.44 eV per formula unit

NaFeO3
Space group Pm-3m (No. 221), 5 atoms in the conventional cell
Cell: a = 3.713 Å
Na ×1 at 0.5000 0.5000 0.5000; neighbours 12 O at 2.63 Å
Fe ×1 at 0.0000 0.0000 0.0000; neighbours 6 O at 1.86 Å
O ×3 at 0.0000 0.0000 0.5000; neighbours 2 Fe at 1.86 Å, 4 Na at 2.63 Å
Volume 51.2 Å³ per formula unit, formation energy -6.10 eV per formula unit

Na7Fe3O8
Space group P-1 (No. 2), 36 atoms in the conventional cell
Cell: a = 5.907 Å, b = 8.250 Å, c = 11.305 Å, α = 68.61 °, β = 78.56 °, γ = 70.60 °
Na ×2 at 0.5016 0.4388 0.2805; neighbours 5 O at 2.35–2.62 Å
Na ×2 at 0.8731 0.2192 0.6646; neighbours 5 O at 2.25–2.95 Å
Na ×2 at 0.3776 0.3588 0.5661; neighbours 4 O at 2.23–2.32 Å
Na ×2 at 0.7217 0.0686 0.4708; neighbours 5 O at 2.29–2.73 Å
Na ×2 at 0.3046 0.8647 0.0466; neighbours 6 O at 2.31–2.81 Å
Na ×2 at 0.2685 0.4539 0.0490; neighbours 4 O at 2.26–2.31 Å
Na ×2 at 0.5448 0.9360 0.7794; neighbours 5 O at 2.38–2.57 Å
Fe ×2 at 0.8142 0.7393 0.1489; neighbours 4 O at 1.83–1.91 Å
Fe ×2 at 0.0439 0.3111 0.3625; neighbours 4 O at 1.83–1.95 Å
Fe ×2 at 0.0609 0.8454 0.8468; neighbours 4 O at 1.82–1.91 Å
O ×2 at 0.0572 0.5295 0.2241; neighbours 2 Fe at 1.88–1.92 Å, 3 Na at 2.30–2.95 Å
O ×2 at 0.6772 0.7813 0.5580; neighbours 1 Fe at 1.83 Å, 4 Na at 2.24–2.42 Å
O ×2 at 0.7999 0.7949 0.9706; neighbours 2 Fe at 1.91 Å, 4 Na at 2.31–2.81 Å
O ×2 at 0.0962 0.0671 0.8416; neighbours 2 Fe at 1.89 Å, 4 Na at 2.33–2.57 Å
O ×2 at 0.7611 0.3441 0.4642; neighbours 1 Fe at 1.83 Å, 5 Na at 2.23–2.56 Å
O ×2 at 0.5090 0.7513 0.2273; neighbours 1 Fe at 1.83 Å, 5 Na at 2.31–2.47 Å
O ×2 at 0.6421 0.3109 0.1155; neighbours 1 Fe at 1.82 Å, 5 Na at 2.26–2.64 Å
O ×2 at 0.0485 0.1089 0.3103; neighbours 2 Fe at 1.87–1.95 Å, 4 Na at 2.38–2.73 Å
Volume 241.0 Å³ per formula unit, formation energy -31.25 eV per formula unit

Na2FeO3
Space group Fddd (No. 70), 96 atoms in the conventional cell, origin choice 2
Cell: a = 6.292 Å, b = 9.223 Å, c = 17.547 Å
Na ×16 at 0.1250 0.6250 0.3670; neighbours 6 O at 2.27–2.37 Å
Na ×16 at 0.8750 0.8750 0.2972; neighbours 6 O at 2.24–2.40 Å
Fe ×16 at 0.1250 0.1250 0.2105; neighbours 6 O at 1.81–2.26 Å
O ×16 at 0.9328 0.1250 0.1250; neighbours 2 Fe at 1.93 Å, 4 Na at 2.34–2.37 Å
O ×32 at 0.9102 0.1321 0.2790; neighbours 2 Fe at 1.81–2.26 Å, 4 Na at 2.24–2.40 Å
Volume 63.6 Å³ per formula unit, formation energy -9.83 eV per formula unit

Na2FeO2
Space group Immm (No. 71), 10 atoms in the conventional cell
Cell: a = 2.984 Å, b = 4.510 Å, c = 10.049 Å
Na ×4 at 0.0000 0.5000 0.6901; neighbours 4 O at 2.31 Å
Fe ×2 at 0.5000 0.0000 0.5000; neighbours 4 O at 2.01 Å
O ×4 at 0.5000 0.5000 0.8662; neighbours 2 Fe at 2.01 Å, 4 Na at 2.31 Å
Volume 67.6 Å³ per formula unit, formation energy -7.62 eV per formula unit

Na2FeO4
Space group Pnnm (No. 58), 28 atoms in the conventional cell
Cell: a = 5.880 Å, b = 8.460 Å, c = 7.669 Å
Na ×4 at 0.5000 0.5000 0.7559; neighbours 6 O at 2.33–2.49 Å
Na ×4 at 0.8895 0.6830 0.5000; neighbours 7 O at 2.38–2.69 Å
Fe ×4 at 0.6179 0.2407 0.5000; neighbours 4 O at 1.65–1.68 Å
O ×8 at 0.4540 0.2297 0.6739; neighbours 1 Fe at 1.65 Å, 3 Na at 2.39–2.69 Å
O ×4 at 0.6771 0.6078 0.0000; neighbours 1 Fe at 1.65 Å, 3 Na at 2.33–2.45 Å
O ×4 at 0.7352 0.4216 0.5000; neighbours 1 Fe at 1.68 Å, 4 Na at 2.38–2.49 Å
Volume 95.4 Å³ per formula unit, formation energy -9.46 eV per formula unit

* * *

Crystal structures (±0.7 kcal/mol per atom)

Na4FeO5
Space group P-1 (No. 2), 40 atoms in the conventional cell
Cell: a = 5.635 Å, b = 9.793 Å, c = 9.818 Å, α = 113.97 °, β = 96.27 °, γ = 97.30 °
Na ×2 at 0.5085 0.0943 0.9033; neighbours 6 O at 2.30–2.40 Å
Na ×2 at 0.9982 0.1996 0.8099; neighbours 6 O at 2.28–2.58 Å
Na ×2 at 0.7479 0.0599 0.4507; neighbours 6 O at 2.31–2.72 Å
Na ×2 at 0.2751 0.1545 0.3648; neighbours 6 O at 2.24–2.63 Å
Na ×1 at 0.0000 0.0000 0.0000; neighbours 6 O at 2.24–2.90 Å
Na ×2 at 0.9883 0.4014 0.5980; neighbours 6 O at 2.29–2.51 Å
Na ×2 at 0.2303 0.5411 0.9323; neighbours 6 O at 2.35–2.50 Å
Na ×2 at 0.7174 0.6401 0.8413; neighbours 6 O at 2.34–2.50 Å
Na ×1 at 0.5000 0.5000 0.5000; neighbours 6 O at 2.38–2.52 Å
Fe ×2 at 0.5069 0.2881 0.7404; neighbours 5 O at 1.74–1.88 Å
Fe ×2 at 0.8175 0.2254 0.2392; neighbours 5 O at 1.75–1.87 Å
O ×2 at 0.6068 0.1108 0.6841; neighbours 1 Fe at 1.78 Å, 5 Na at 2.28–2.63 Å
O ×2 at 0.8883 0.0516 0.2254; neighbours 1 Fe at 1.75 Å, 5 Na at 2.24–2.52 Å
O ×2 at 0.4007 0.3149 0.9076; neighbours 1 Fe at 1.74 Å, 5 Na at 2.30–2.50 Å
O ×2 at 0.2070 0.1962 0.6071; neighbours 1 Fe at 1.88 Å, 5 Na at 2.33–2.72 Å
O ×2 at 0.8041 0.4007 0.8124; neighbours 1 Fe at 1.78 Å, 5 Na at 2.36–2.50 Å
O ×2 at 0.6609 0.2724 0.4017; neighbours 1 Fe at 1.83 Å, 4 Na at 2.24–2.41 Å
O ×2 at 0.4846 0.1637 0.1624; neighbours 1 Fe at 1.87 Å, 5 Na at 2.35–2.90 Å
O ×2 at 0.8812 0.2267 0.0653; neighbours 1 Fe at 1.79 Å, 5 Na at 2.26–2.58 Å
O ×2 at 0.3889 0.4363 0.7005; neighbours 1 Fe at 1.83 Å, 4 Na at 2.29–2.41 Å
O ×2 at 0.0831 0.3538 0.3533; neighbours 1 Fe at 1.76 Å, 5 Na at 2.34–2.52 Å
Volume 120.8 Å³ per formula unit, formation energy -336 kcal/mol

Na2FeO3
Space group C2/c (No. 15), 48 atoms in the conventional cell
Cell: a = 5.271 Å, b = 9.117 Å, c = 10.747 Å, β = 99.28 °
Na ×4 at 0.7500 0.2500 0.0000; neighbours 6 O at 2.21–2.53 Å
Na ×4 at 0.5000 0.5867 0.2500; neighbours 6 O at 2.25 Å
Na ×8 at 0.2353 0.9184 0.5021; neighbours 6 O at 2.24–2.57 Å
Fe ×4 at 0.5000 0.2533 0.2500; neighbours 6 O at 1.89–1.91 Å
Fe ×4 at 0.5000 0.0802 0.7500; neighbours 6 O at 2.03–2.05 Å
O ×8 at 0.1397 0.8943 0.1478; neighbours 2 Fe at 1.91–2.05 Å, 4 Na at 2.21–2.42 Å
O ×8 at 0.4116 0.9030 0.8513; neighbours 2 Fe at 1.90–2.04 Å, 4 Na at 2.24–2.57 Å
O ×8 at 0.3285 0.7706 0.3496; neighbours 2 Fe at 1.89–2.03 Å, 4 Na at 2.24–2.53 Å
Volume 63.7 Å³ per formula unit, formation energy -226 kcal/mol

Na2FeO3
Space group P2_1/c (No. 14), 24 atoms in the conventional cell
Cell: a = 8.946 Å, b = 6.295 Å, c = 5.158 Å, β = 90.63 °
Na ×4 at 0.9328 0.6262 0.2638; neighbours 6 O at 2.30–3.04 Å
Na ×4 at 0.6049 0.6252 0.2747; neighbours 6 O at 2.36–3.03 Å
Fe ×4 at 0.2639 0.6540 0.2670; neighbours 5 O at 1.76–2.00 Å
O ×4 at 0.5990 0.2834 0.4626; neighbours 2 Fe at 1.89 Å, 4 Na at 2.36–3.03 Å
O ×4 at 0.8640 0.1615 0.5122; neighbours 2 Fe at 1.83–2.00 Å, 3 Na at 2.31–2.53 Å
O ×4 at 0.2248 0.3943 0.3713; neighbours 1 Fe at 1.76 Å, 5 Na at 2.30–3.04 Å
Volume 72.6 Å³ per formula unit, formation energy -223 kcal/mol